Crystal structures (calculated, machine-learned potential, ±3 kJ/mol per atom)

### MnFe7P8O32
Space group Pm (No. 6), 48 atoms in the conventional cell
Cell: a = 4.760 Å, b = 11.539 Å, c = 9.751 Å, β = 90.23 °
Mn ×1 at 0.9295 0.5000 0.2813; neighbours 6 O at 1.85–2.24 Å
Fe ×1 at 0.9497 0.0000 0.2729; neighbours 6 O at 1.90–2.13 Å
Fe ×1 at 0.5523 0.0000 0.7738; neighbours 6 O at 1.90–2.12 Å
Fe ×1 at 0.5503 0.5000 0.7744; neighbours 6 O at 1.91–2.13 Å
Fe ×2 at 0.4473 0.2499 0.2248; neighbours 6 O at 1.91–2.14 Å
Fe ×2 at 0.0509 0.2493 0.7257; neighbours 6 O at 1.90–2.13 Å
P ×2 at 0.8966 0.2481 0.4073; neighbours 4 O at 1.51–1.56 Å
P ×2 at 0.6055 0.2503 0.9073; neighbours 4 O at 1.51–1.56 Å
P ×1 at 0.3958 0.0000 0.0913; neighbours 4 O at 1.51–1.56 Å
P ×1 at 0.3974 0.5000 0.0969; neighbours 4 O at 1.51–1.55 Å
P ×1 at 0.0998 0.5000 0.5920; neighbours 4 O at 1.51–1.56 Å
P ×1 at 0.1043 0.0000 0.5923; neighbours 4 O at 1.51–1.56 Å
O ×2 at 0.8359 0.2485 0.5591; neighbours 1 P at 1.51 Å, 1 Fe at 1.92 Å
O ×2 at 0.7475 0.1457 0.3320; neighbours 1 P at 1.56 Å, 2 Fe at 2.02–2.14 Å
O ×2 at 0.7454 0.6490 0.3333; neighbours 1 P at 1.56 Å, 1 Mn at 2.00 Å, 1 Fe at 2.12 Å
O ×1 at 0.7874 0.5000 0.6164; neighbours 1 P at 1.51 Å, 1 Fe at 1.91 Å
O ×1 at 0.7921 0.0000 0.6179; neighbours 1 P at 1.51 Å, 1 Fe at 1.90 Å
O ×1 at 0.7146 0.5000 0.1230; neighbours 1 P at 1.53 Å, 1 Mn at 1.85 Å
O ×1 at 0.7085 0.0000 0.1166; neighbours 1 P at 1.51 Å, 1 Fe at 1.90 Å
O ×2 at 0.7529 0.1472 0.8323; neighbours 1 P at 1.56 Å, 2 Fe at 2.03–2.12 Å
O ×2 at 0.7532 0.3530 0.8318; neighbours 1 P at 1.56 Å, 2 Fe at 2.03–2.13 Å
O ×2 at 0.6668 0.2500 0.0591; neighbours 1 P at 1.51 Å, 1 Fe at 1.93 Å
O ×1 at 0.3476 0.5000 0.9437; neighbours 1 P at 1.51 Å, 1 Fe at 1.91 Å
O ×1 at 0.3347 0.0000 0.9393; neighbours 1 P at 1.51 Å, 1 Fe at 1.92 Å
O ×2 at 0.2527 0.3961 0.1685; neighbours 1 P at 1.55 Å, 1 Fe at 2.00 Å, 1 Mn at 2.24 Å
O ×2 at 0.2477 0.8971 0.1661; neighbours 1 P at 1.56 Å, 2 Fe at 2.03–2.13 Å
O ×2 at 0.2928 0.2506 0.8815; neighbours 1 P at 1.51 Å, 1 Fe at 1.90 Å
O ×2 at 0.2085 0.2488 0.3820; neighbours 1 P at 1.51 Å, 1 Fe at 1.91 Å
O ×2 at 0.2498 0.3973 0.6661; neighbours 1 P at 1.56 Å, 2 Fe at 2.04–2.13 Å
O ×2 at 0.2530 0.8971 0.6674; neighbours 1 P at 1.56 Å, 2 Fe at 2.03–2.12 Å
O ×1 at 0.1587 0.5000 0.4388; neighbours 1 P at 1.52 Å, 1 Mn at 1.88 Å
O ×1 at 0.1642 0.0000 0.4405; neighbours 1 P at 1.51 Å, 1 Fe at 1.92 Å
Volume 535.6 Å³ per formula unit, formation energy -10315 kJ/mol

### Mn3FeP4O16
Space group Pm (No. 6), 24 atoms in the conventional cell
Cell: a = 4.754 Å, b = 5.841 Å, c = 9.642 Å, β = 90.38 °
Mn ×1 at 0.0789 0.5000 0.2826; neighbours 6 O at 1.86–2.26 Å
Mn ×1 at 0.4238 0.5000 0.7810; neighbours 6 O at 1.85–2.25 Å
Mn ×1 at 0.5771 0.0000 0.2172; neighbours 6 O at 1.85–2.24 Å
Fe ×1 at 0.9395 0.0000 0.7228; neighbours 6 O at 1.91–2.14 Å
P ×1 at 0.1093 0.0000 0.4041; neighbours 4 O at 1.51–1.55 Å
P ×1 at 0.3928 0.0000 0.9081; neighbours 4 O at 1.50–1.56 Å
P ×1 at 0.6034 0.5000 0.0947; neighbours 4 O at 1.52–1.54 Å
P ×1 at 0.8931 0.5000 0.5946; neighbours 4 O at 1.52–1.55 Å
O ×1 at 0.1613 0.0000 0.5588; neighbours 1 P at 1.51 Å, 1 Fe at 1.91 Å
O ×2 at 0.2557 0.2048 0.3324; neighbours 1 P at 1.55 Å, 2 Mn at 1.98–2.24 Å
O ×1 at 0.2105 0.5000 0.6202; neighbours 1 P at 1.53 Å, 1 Mn at 1.85 Å
O ×1 at 0.2875 0.5000 0.1201; neighbours 1 P at 1.52 Å, 1 Mn at 1.86 Å
O ×2 at 0.2405 0.2029 0.8342; neighbours 1 P at 1.56 Å, 1 Mn at 2.01 Å, 1 Fe at 2.14 Å
O ×1 at 0.3350 0.0000 0.0629; neighbours 1 P at 1.52 Å, 1 Mn at 1.87 Å
O ×1 at 0.6520 0.5000 0.9387; neighbours 1 P at 1.52 Å, 1 Mn at 1.86 Å
O ×2 at 0.7527 0.7046 0.1650; neighbours 1 P at 1.54 Å, 2 Mn at 1.98–2.26 Å
O ×1 at 0.7046 0.0000 0.8830; neighbours 1 P at 1.50 Å, 1 Fe at 1.91 Å
O ×1 at 0.7926 0.0000 0.3777; neighbours 1 P at 1.53 Å, 1 Mn at 1.85 Å
O ×2 at 0.7479 0.7058 0.6659; neighbours 1 P at 1.55 Å, 1 Fe at 2.02 Å, 1 Mn at 2.25 Å
O ×1 at 0.8449 0.5000 0.4385; neighbours 1 P at 1.52 Å, 1 Mn at 1.88 Å
Volume 267.8 Å³ per formula unit, formation energy -5349 kJ/mol

### MnFe3Sb2P6O24
Space group P1 (No. 1), 36 atoms in the conventional cell
Cell: a = 8.372 Å, b = 8.384 Å, c = 8.809 Å, α = 62.52 °, β = 89.98 °, γ = 60.60 °
Mn ×1 at 0.1492 0.7000 0.4442; neighbours 6 O at 1.92–2.18 Å
Fe ×1 at 0.8378 0.3189 0.5267; neighbours 6 O at 1.87–2.19 Å
Fe ×1 at 0.6455 0.7056 0.9435; neighbours 6 O at 1.95–2.03 Å
Fe ×1 at 0.3441 0.3123 0.0363; neighbours 6 O at 1.85–2.23 Å
Sb ×1 at 0.9833 0.0448 0.9292; neighbours 3 O at 2.03 Å
Sb ×1 at 0.4758 0.0514 0.4437; neighbours 3 O at 2.04 Å
P ×1 at 0.4594 0.7880 0.2596; neighbours 4 O at 1.50–1.59 Å
P ×1 at 0.0430 0.4938 0.2601; neighbours 4 O at 1.50–1.59 Å
P ×1 at 0.7462 0.2146 0.2467; neighbours 4 O at 1.50–1.60 Å
P ×1 at 0.2506 0.7901 0.7483; neighbours 4 O at 1.51–1.60 Å
P ×1 at 0.9620 0.4962 0.7572; neighbours 4 O at 1.50–1.60 Å
P ×1 at 0.5497 0.1951 0.7562; neighbours 4 O at 1.50–1.61 Å
O ×1 at 0.6690 0.4311 0.0797; neighbours 1 P at 1.50 Å, 1 Fe at 1.95 Å
O ×1 at 0.4906 0.8223 0.0819; neighbours 1 P at 1.50 Å, 1 Fe at 1.99 Å
O ×1 at 0.0507 0.9814 0.7324; neighbours 1 P at 1.60 Å, 1 Sb at 2.04 Å, 1 Fe at 2.19 Å
O ×1 at 0.8962 0.5975 0.0912; neighbours 1 P at 1.50 Å, 1 Fe at 1.99 Å
O ×1 at 0.2324 0.7844 0.5803; neighbours 1 P at 1.51 Å, 1 Mn at 1.92 Å
O ×1 at 0.3979 0.8399 0.7652; neighbours 1 P at 1.51 Å, 1 Fe at 2.03 Å
O ×1 at 0.9722 0.3107 0.7380; neighbours 1 P at 1.60 Å, 1 Sb at 2.04 Å, 1 Fe at 2.13 Å
O ×1 at 0.7649 0.6265 0.7691; neighbours 1 P at 1.50 Å, 1 Fe at 2.02 Å
O ×1 at 0.6415 0.6128 0.4178; neighbours 1 P at 1.53 Å, 1 Fe at 1.88 Å
O ×1 at 0.6291 0.9758 0.7832; neighbours 1 P at 1.51 Å, 1 Fe at 1.97 Å
O ×1 at 0.2960 0.7559 0.2821; neighbours 1 P at 1.52 Å, 1 Mn at 1.93 Å
O ×1 at 0.0349 0.3255 0.4262; neighbours 1 P at 1.53 Å, 1 Fe at 1.88 Å
O ×1 at 0.9956 0.6358 0.5944; neighbours 1 P at 1.51 Å, 1 Mn at 1.93 Å
O ×1 at 0.7250 0.2273 0.7433; neighbours 1 P at 1.61 Å, 1 Sb at 2.03 Å, 1 Fe at 2.12 Å
O ×1 at 0.3976 0.0012 0.2580; neighbours 1 P at 1.59 Å, 1 Sb at 2.05 Å, 1 Fe at 2.23 Å
O ×1 at 0.3893 0.3708 0.5863; neighbours 1 P at 1.50 Å, 1 Mn at 2.14 Å
O ×1 at 0.2507 0.3518 0.2481; neighbours 1 P at 1.59 Å, 1 Sb at 2.05 Å, 1 Fe at 2.12 Å
O ×1 at 0.0381 0.6661 0.2802; neighbours 1 P at 1.52 Å, 1 Mn at 1.92 Å
O ×1 at 0.5900 0.1575 0.2448; neighbours 1 P at 1.60 Å, 1 Sb at 2.04 Å, 1 Fe at 2.12 Å
O ×1 at 0.7486 0.2209 0.4180; neighbours 1 P at 1.53 Å, 1 Fe at 1.87 Å
O ×1 at 0.1176 0.3616 0.9324; neighbours 1 P at 1.52 Å, 1 Fe at 1.87 Å
O ×1 at 0.9314 0.0403 0.2533; neighbours 1 P at 1.50 Å, 1 Mn at 2.18 Å
O ×1 at 0.5119 0.1968 0.9241; neighbours 1 P at 1.52 Å, 1 Fe at 1.85 Å
O ×1 at 0.2825 0.5954 0.9183; neighbours 1 P at 1.52 Å, 1 Fe at 1.87 Å
Volume 457.0 Å³ per formula unit, formation energy -7505 kJ/mol

### Mn3Fe2SbP6O24
Space group P1 (No. 1), 36 atoms in the conventional cell
Cell: a = 8.308 Å, b = 8.416 Å, c = 8.512 Å, α = 118.13 °, β = 91.47 °, γ = 118.98 °
Mn ×1 at 0.1491 0.7175 0.8558; neighbours 6 O at 1.87–2.23 Å
Mn ×1 at 0.3609 0.2902 0.6455; neighbours 6 O at 1.87–2.25 Å
Mn ×1 at 0.6397 0.7114 0.3579; neighbours 6 O at 1.86–2.26 Å
Fe ×1 at 0.9999 0.9858 0.9924; neighbours 6 O at 2.01–2.35 Å
Fe ×1 at 0.5004 0.9990 0.4983; neighbours 6 O at 2.05–2.25 Å
Sb ×1 at 0.8561 0.2854 0.1417; neighbours 6 O at 1.90–2.01 Å
P ×1 at 0.0396 0.7960 0.2552; neighbours 4 O at 1.50–1.56 Å
P ×1 at 0.9617 0.2209 0.7531; neighbours 4 O at 1.50–1.61 Å
P ×1 at 0.2544 0.5025 0.4578; neighbours 4 O at 1.48–1.59 Å
P ×1 at 0.5438 0.7929 0.0468; neighbours 4 O at 1.48–1.60 Å
P ×1 at 0.4481 0.2038 0.9502; neighbours 4 O at 1.48–1.56 Å
P ×1 at 0.7470 0.4975 0.5433; neighbours 4 O at 1.50–1.56 Å
O ×1 at 0.5201 0.5912 0.8927; neighbours 1 P at 1.48 Å, 1 Mn at 2.04 Å
O ×1 at 0.1179 0.1878 0.6932; neighbours 1 P at 1.51 Å, 1 Mn at 1.92 Å
O ×1 at 0.2527 0.0167 0.9287; neighbours 1 P at 1.54 Å, 1 Mn at 1.97 Å, 1 Fe at 2.11 Å
O ×1 at 0.3092 0.3712 0.4902; neighbours 1 P at 1.51 Å, 1 Mn at 1.87 Å
O ×1 at 0.6097 0.1671 0.9811; neighbours 1 P at 1.56 Å, 1 Sb at 1.91 Å
O ×1 at 0.4392 0.1762 0.7577; neighbours 1 P at 1.54 Å, 1 Mn at 1.92 Å, 1 Fe at 2.25 Å
O ×1 at 0.9156 0.6701 0.7314; neighbours 1 P at 1.53 Å, 1 Mn at 1.95 Å, 1 Fe at 2.24 Å
O ×1 at 0.5872 0.3166 0.5594; neighbours 1 P at 1.53 Å, 1 Mn at 1.99 Å, 1 Fe at 2.18 Å
O ×1 at 0.0135 0.4474 0.8302; neighbours 1 P at 1.50 Å, 1 Mn at 1.88 Å
O ×1 at 0.2410 0.9483 0.4017; neighbours 1 P at 1.52 Å, 1 Fe at 2.05 Å, 1 Mn at 2.25 Å
O ×1 at 0.9443 0.1784 0.9193; neighbours 1 P at 1.61 Å, 1 Sb at 2.01 Å, 1 Fe at 2.21 Å
O ×1 at 0.1844 0.6143 0.6013; neighbours 1 P at 1.48 Å, 1 Mn at 2.01 Å
O ×1 at 0.8039 0.3735 0.3781; neighbours 1 P at 1.56 Å, 1 Sb at 1.93 Å
O ×1 at 0.0409 0.8317 0.0954; neighbours 1 P at 1.52 Å, 1 Fe at 2.01 Å, 1 Mn at 2.23 Å
O ×1 at 0.7607 0.0550 0.6036; neighbours 1 P at 1.52 Å, 1 Fe at 2.05 Å, 1 Mn at 2.26 Å
O ×1 at 0.9897 0.5622 0.1746; neighbours 1 P at 1.56 Å, 1 Sb at 1.90 Å
O ×1 at 0.4143 0.6748 0.4313; neighbours 1 P at 1.54 Å, 1 Mn at 1.92 Å, 1 Fe at 2.21 Å
O ×1 at 0.0888 0.3218 0.2569; neighbours 1 P at 1.59 Å, 1 Sb at 1.96 Å, 1 Fe at 2.35 Å
O ×1 at 0.5662 0.8286 0.2428; neighbours 1 P at 1.54 Å, 1 Mn at 1.94 Å, 1 Fe at 2.23 Å
O ×1 at 0.3888 0.8288 0.0121; neighbours 1 P at 1.51 Å, 1 Mn at 1.87 Å
O ×1 at 0.6825 0.6177 0.5052; neighbours 1 P at 1.50 Å, 1 Mn at 1.87 Å
O ×1 at 0.7492 0.9848 0.0705; neighbours 1 P at 1.60 Å, 1 Sb at 1.98 Å, 1 Fe at 2.20 Å
O ×1 at 0.8879 0.8185 0.3366; neighbours 1 P at 1.50 Å, 1 Mn at 1.86 Å
O ×1 at 0.4914 0.4144 0.1081; neighbours 1 P at 1.48 Å, 1 Mn at 2.04 Å
Volume 433.6 Å³ per formula unit, formation energy -7719 kJ/mol

### Mn3Fe2SnP6O24
Space group P1 (No. 1), 36 atoms in the conventional cell
Cell: a = 8.245 Å, b = 8.368 Å, c = 8.546 Å, α = 118.59 °, β = 91.58 °, γ = 118.35 °
Mn ×1 at 0.1492 0.7192 0.8572; neighbours 6 O at 1.86–2.22 Å
Mn ×1 at 0.3588 0.2936 0.6478; neighbours 6 O at 1.85–2.29 Å
Mn ×1 at 0.6404 0.7073 0.3549; neighbours 6 O at 1.87–2.35 Å
Fe ×1 at 0.9995 0.9890 0.9930; neighbours 6 O at 2.01–2.31 Å
Fe ×1 at 0.4995 0.0005 0.4995; neighbours 6 O at 1.97–2.16 Å
Sn ×1 at 0.8553 0.2832 0.1414; neighbours 6 O at 1.95–2.09 Å
P ×1 at 0.5443 0.7953 0.0513; neighbours 4 O at 1.49–1.57 Å
P ×1 at 0.9618 0.2202 0.7530; neighbours 4 O at 1.50–1.57 Å
P ×1 at 0.2557 0.5092 0.4597; neighbours 4 O at 1.49–1.57 Å
P ×1 at 0.7474 0.4925 0.5435; neighbours 4 O at 1.51–1.56 Å
P ×1 at 0.0410 0.7950 0.2519; neighbours 4 O at 1.51–1.55 Å
P ×1 at 0.4467 0.1957 0.9443; neighbours 4 O at 1.49–1.57 Å
O ×1 at 0.3240 0.3937 0.5058; neighbours 1 P at 1.51 Å, 1 Mn at 1.85 Å
O ×1 at 0.5074 0.5806 0.9028; neighbours 1 P at 1.49 Å, 1 Mn at 2.02 Å
O ×1 at 0.9057 0.6638 0.7387; neighbours 1 P at 1.53 Å, 1 Mn at 1.96 Å, 1 Fe at 2.23 Å
O ×1 at 0.1089 0.1767 0.6751; neighbours 1 P at 1.51 Å, 1 Mn at 1.89 Å
O ×1 at 0.8073 0.3693 0.3866; neighbours 1 P at 1.52 Å, 1 Sn at 1.98 Å
O ×1 at 0.5818 0.3063 0.5556; neighbours 1 P at 1.56 Å, 1 Mn at 2.00 Å, 1 Fe at 2.10 Å
O ×1 at 0.0552 0.8482 0.1036; neighbours 1 P at 1.52 Å, 1 Fe at 2.01 Å, 1 Mn at 2.22 Å
O ×1 at 0.2456 0.9446 0.4020; neighbours 1 P at 1.55 Å, 1 Fe at 1.97 Å, 1 Mn at 2.29 Å
O ×1 at 0.3907 0.8354 0.0167; neighbours 1 P at 1.51 Å, 1 Mn at 1.87 Å
O ×1 at 0.4354 0.1661 0.7481; neighbours 1 P at 1.57 Å, 1 Mn at 1.94 Å, 1 Fe at 2.16 Å
O ×1 at 0.7494 0.9736 0.0717; neighbours 1 P at 1.57 Å, 1 Sn at 2.04 Å, 1 Fe at 2.15 Å
O ×1 at 0.0223 0.4516 0.8333; neighbours 1 P at 1.50 Å, 1 Mn at 1.86 Å
O ×1 at 0.9872 0.5633 0.1679; neighbours 1 P at 1.52 Å, 1 Sn at 1.95 Å
O ×1 at 0.2459 0.0125 0.9192; neighbours 1 P at 1.55 Å, 1 Mn at 1.95 Å, 1 Fe at 2.09 Å
O ×1 at 0.5614 0.8364 0.2524; neighbours 1 P at 1.57 Å, 1 Mn at 1.97 Å, 1 Fe at 2.13 Å
O ×1 at 0.6016 0.1520 0.9691; neighbours 1 P at 1.52 Å, 1 Sn at 1.96 Å
O ×1 at 0.7552 0.0655 0.6050; neighbours 1 P at 1.55 Å, 1 Fe at 1.97 Å, 1 Mn at 2.35 Å
O ×1 at 0.9442 0.1678 0.9074; neighbours 1 P at 1.57 Å, 1 Sn at 2.09 Å, 1 Fe at 2.16 Å
O ×1 at 0.4217 0.6928 0.4432; neighbours 1 P at 1.57 Å, 1 Mn at 1.95 Å, 1 Fe at 2.12 Å
O ×1 at 0.1833 0.6234 0.6012; neighbours 1 P at 1.49 Å, 1 Mn at 2.02 Å
O ×1 at 0.8890 0.8239 0.3335; neighbours 1 P at 1.51 Å, 1 Mn at 1.87 Å
O ×1 at 0.1032 0.3281 0.2578; neighbours 1 P at 1.56 Å, 1 Sn at 2.03 Å, 1 Fe at 2.31 Å
O ×1 at 0.4907 0.4099 0.1029; neighbours 1 P at 1.49 Å, 1 Mn at 2.04 Å
O ×1 at 0.6834 0.6137 0.5027; neighbours 1 P at 1.51 Å, 1 Mn at 1.88 Å
Volume 430.2 Å³ per formula unit, formation energy -7820 kJ/mol

### Mn2Fe3SnP6O24
Space group P1 (No. 1), 36 atoms in the conventional cell
Cell: a = 8.374 Å, b = 8.402 Å, c = 8.550 Å, α = 119.27 °, β = 90.97 °, γ = 118.81 °
Mn ×1 at 0.9953 0.0067 0.0076; neighbours 6 O at 2.11–2.31 Å
Mn ×1 at 0.5006 0.9982 0.4986; neighbours 6 O at 2.01–2.23 Å
Fe ×1 at 0.8585 0.2929 0.1472; neighbours 6 O at 1.89–2.11 Å
Fe ×1 at 0.6435 0.7007 0.3483; neighbours 6 O at 1.90–2.14 Å
Fe ×1 at 0.3569 0.2964 0.6505; neighbours 6 O at 1.90–2.15 Å
Sn ×1 at 0.1419 0.7125 0.8546; neighbours 6 O at 1.95–2.08 Å
P ×1 at 0.0526 0.7916 0.5362; neighbours 4 O at 1.50–1.57 Å
P ×1 at 0.7469 0.5015 0.9568; neighbours 4 O at 1.50–1.56 Å
P ×1 at 0.4633 0.2008 0.2536; neighbours 4 O at 1.50–1.57 Å
P ×1 at 0.5440 0.8008 0.7459; neighbours 4 O at 1.51–1.57 Å
P ×1 at 0.2518 0.4942 0.0454; neighbours 4 O at 1.51–1.54 Å
P ×1 at 0.9454 0.2033 0.4577; neighbours 4 O at 1.51–1.57 Å
O ×1 at 0.5045 0.4242 0.3226; neighbours 1 P at 1.51 Å, 1 Fe at 1.92 Å
O ×1 at 0.8966 0.8187 0.4900; neighbours 1 P at 1.51 Å, 1 Fe at 1.91 Å
O ×1 at 0.7410 0.9729 0.9011; neighbours 1 P at 1.52 Å, 1 Fe at 2.11 Å, 1 Mn at 2.13 Å
O ×1 at 0.6828 0.6218 0.1098; neighbours 1 P at 1.51 Å, 1 Fe at 1.90 Å
O ×1 at 0.3907 0.8365 0.8143; neighbours 1 P at 1.52 Å, 1 Sn at 1.96 Å
O ×1 at 0.5508 0.8355 0.5816; neighbours 1 P at 1.57 Å, 1 Mn at 2.01 Å, 1 Fe at 2.13 Å
O ×1 at 0.0913 0.3188 0.0649; neighbours 1 P at 1.53 Å, 1 Fe at 2.03 Å, 1 Mn at 2.11 Å
O ×1 at 0.4121 0.6772 0.2394; neighbours 1 P at 1.54 Å, 1 Fe at 2.01 Å, 1 Mn at 2.22 Å
O ×1 at 0.0136 0.5702 0.3899; neighbours 1 P at 1.50 Å, 1 Fe at 1.92 Å
O ×1 at 0.7431 0.0305 0.4444; neighbours 1 P at 1.57 Å, 1 Mn at 2.01 Å, 1 Fe at 2.14 Å
O ×1 at 0.0666 0.8382 0.7379; neighbours 1 P at 1.56 Å, 1 Sn at 2.04 Å, 1 Mn at 2.31 Å
O ×1 at 0.8210 0.3940 0.0046; neighbours 1 P at 1.50 Å, 1 Fe at 1.89 Å
O ×1 at 0.1835 0.6124 0.0047; neighbours 1 P at 1.52 Å, 1 Sn at 1.95 Å
O ×1 at 0.9318 0.1642 0.2621; neighbours 1 P at 1.53 Å, 1 Fe at 2.04 Å, 1 Mn at 2.16 Å
O ×1 at 0.2564 0.9659 0.5527; neighbours 1 P at 1.57 Å, 1 Mn at 2.02 Å, 1 Fe at 2.14 Å
O ×1 at 0.9790 0.4229 0.6090; neighbours 1 P at 1.52 Å, 1 Sn at 1.97 Å
O ×1 at 0.5892 0.3204 0.7609; neighbours 1 P at 1.54 Å, 1 Fe at 2.02 Å, 1 Mn at 2.23 Å
O ×1 at 0.9069 0.6829 0.9367; neighbours 1 P at 1.56 Å, 1 Sn at 2.04 Å, 1 Mn at 2.18 Å
O ×1 at 0.4521 0.1621 0.4159; neighbours 1 P at 1.57 Å, 1 Mn at 2.01 Å, 1 Fe at 2.15 Å
O ×1 at 0.6136 0.1679 0.1804; neighbours 1 P at 1.50 Å, 1 Fe at 1.90 Å
O ×1 at 0.3151 0.3784 0.8881; neighbours 1 P at 1.51 Å, 1 Fe at 1.90 Å
O ×1 at 0.2599 0.0276 0.0985; neighbours 1 P at 1.56 Å, 1 Sn at 2.08 Å, 1 Mn at 2.23 Å
O ×1 at 0.1049 0.1838 0.5102; neighbours 1 P at 1.51 Å, 1 Fe at 1.91 Å
O ×1 at 0.4926 0.5737 0.6779; neighbours 1 P at 1.51 Å, 1 Fe at 1.92 Å
Volume 434.0 Å³ per formula unit, formation energy -7876 kJ/mol